CdSe2O9 polymorphs (calculated, ±1.9 kcal/mol)

a) P2_1/c, 176.6 Å³ per formula unit, energy above the lowest 0.0 kcal/mol; a = 8.678 Å, b = 5.412 Å, c = 15.585 Å, β = 105.2 °
   Cd: 6 O at 2.21–2.33 Å
   Se: 4 O at 1.60–1.82 Å
   O: 0 to 1 Se at 1.60–1.82 Å, 0 to 1 Cd at 2.21–2.33 Å, 0 to 2 O at 1.40–1.47 Å
b) P2_1/c, 196.6 Å³ per formula unit, energy above the lowest 29.6 kcal/mol; a = 6.669 Å, b = 4.989 Å, c = 23.649 Å, β = 92.0 °
   Cd: 6 O at 2.20–2.47 Å
   Se: 3 O at 1.62–1.91 Å
   O: 0 to 2 O at 1.26–1.44 Å, 0 to 1 Se at 1.62–1.91 Å, 0 to 2 Cd at 2.20–2.47 Å